Crystal structures (computed, machine-learned potential, ±0.05 eV per atom)

MgPm5
Space group Amm2 (No. 38), 12 atoms in the conventional cell
Cell: a = 5.707 Å, b = 3.614 Å, c = 18.025 Å
Pm ×2; neighbours 12 Pm at 3.50–3.64 Å
Pm ×2; neighbours 10 Pm at 3.42–4.65 Å, 4 Mg at 3.47 Å
Pm ×2; neighbours 12 Pm at 3.42–4.87 Å, 2 Mg at 3.55 Å
Pm ×2; neighbours 2 Mg at 3.46 Å, 12 Pm at 3.50–4.87 Å
Pm ×2; neighbours 2 Mg at 3.41 Å, 12 Pm at 3.47–4.65 Å
Mg ×2; neighbours 10 Pm at 3.41–3.55 Å
Volume 185.9 Å³ per formula unit, formation energy 0.00 eV per formula unit

Ba2MgNi2O6
Space group Imm2 (No. 44), 22 atoms in the conventional cell
Cell: a = 5.419 Å, b = 5.431 Å, c = 9.787 Å
Ba ×2; neighbours 12 O at 2.74–3.51 Å
Ba ×2; neighbours 12 O at 2.71–3.37 Å
Mg ×2; neighbours 5 O at 1.99–2.04 Å
Ni ×2; neighbours 4 O at 1.85 Å
Ni ×2; neighbours 5 O at 1.87 Å
O ×8; neighbours 2 Ni at 1.85–1.88 Å, 1 Mg at 2.04 Å, 4 Ba at 2.76–3.51 Å
O ×2; neighbours 1 Mg at 1.99 Å, 4 Ba at 2.74 Å
O ×2; neighbours 1 Ni at 1.87 Å, 4 Ba at 2.71–2.92 Å
Volume 144.0 Å³ per formula unit, formation energy -22.85 eV per formula unit

DyGaO3
Space group P6_3cm (No. 185), 30 atoms in the conventional cell
Cell: a = 6.040 Å, c = 11.616 Å
Dy ×4; neighbours 7 O at 2.26–2.51 Å
Dy ×2; neighbours 7 O at 2.27–2.38 Å
Ga ×6; neighbours 5 O at 1.88–2.03 Å
O ×6; neighbours 1 Ga at 1.89 Å, 3 Dy at 2.26 Å
O ×6; neighbours 1 Ga at 1.88 Å, 3 Dy at 2.29 Å
O ×4; neighbours 3 Ga at 2.02 Å, 1 Dy at 2.51 Å
O ×2; neighbours 3 Ga at 2.03 Å, 1 Dy at 2.38 Å
Volume 61.2 Å³ per formula unit, formation energy -15.45 eV per formula unit
Same arrangement of atoms: CoYO3, HoInO3, YFeO3, GdInO3

LiBa3Ru2O9
Space group P6_3/mmc (No. 194), 30 atoms in the conventional cell
Cell: a = 5.747 Å, c = 14.065 Å
Ba ×4; neighbours 12 O at 2.88–2.94 Å
Ba ×2; neighbours 12 O at 2.88 Å
Li ×2; neighbours 6 O at 2.10 Å
Ru ×4; neighbours 6 O at 1.85–2.04 Å
O ×6; neighbours 2 Ru at 2.04 Å, 4 Ba at 2.88 Å
O ×12; neighbours 1 Ru at 1.85 Å, 1 Li at 2.10 Å, 4 Ba at 2.88–2.94 Å
Volume 201.2 Å³ per formula unit, formation energy -31.33 eV per formula unit
Same arrangement of atoms: Ba3CoSb2O9, Ba3MgSb2O9, LiBa3Ir2O9, Ba3NiSb2O9

LiVF3
Space group R-3 (No. 148), 30 atoms in the conventional cell
Cell: a = 5.149 Å, c = 13.989 Å
Li ×6; neighbours 6 F at 1.92–2.22 Å
V ×6; neighbours 6 F at 2.07 Å
F ×18; neighbours 2 Li at 1.92–2.22 Å, 2 V at 2.07 Å
Volume 53.5 Å³ per formula unit, formation energy -15.02 eV per formula unit
Same arrangement of atoms: AlFeO3, LiMgCl3, NiFeO3, MgTbS3

Rb8MnZr6Br20
Space group Fm-3m (No. 225), 140 atoms in the conventional cell
Cell: a = 16.547 Å
Rb ×32; neighbours 10 Br at 3.15–3.99 Å
Zr ×24; neighbours 5 Br at 2.76–2.84 Å
Mn ×4
Br ×48; neighbours 2 Zr at 2.76 Å, 4 Rb at 3.99 Å
Br ×24; neighbours 1 Zr at 2.84 Å, 4 Rb at 3.35 Å
Br ×8; neighbours 4 Rb at 3.15 Å
Volume 1132.6 Å³ per formula unit, formation energy -59.84 eV per formula unit